Crystal structure (calculated, ±3 kJ/mol per atom)

### Cs2TlInBr6
Space group Fm-3m (No. 225), 40 atoms in the conventional cell
Cell: a = 11.444 Å
Cs ×8 at 0.7500 0.2500 0.7500; neighbours 12 Br at 4.05 Å
Tl ×4 at 0.0000 0.0000 0.0000; neighbours 6 Br at 3.08 Å
In ×4 at 0.0000 0.0000 0.5000; neighbours 6 Br at 2.65 Å
Br ×24 at 0.7313 0.0000 0.0000; neighbours 1 In at 2.65 Å, 1 Tl at 3.08 Å, 4 Cs at 4.05 Å
Volume 374.7 Å³ per formula unit, formation energy −1373 kJ/mol